## Mixtures of solids and their lowest-energy products at 0 K (calculated, from a machine-learned potential)

AlCl3 + GaCl3: no products of lower energy found

MnI2 + SmI3: no products of lower energy found

---

3 NiS + 2 Tm = 3 Ni + Tm2S3
Formation energies (kJ/mol): NiS -92; Tm 0; Ni 0; Tm2S3 -1141.
ΔE = 3×(0) + 1×(-1141) − 3×(-92) − 2×(0) = -865 ± 30 kJ/mol

Na2Te + WTe2: no products of lower energy found

14 USe3 + 9 W = 2 U7Se12 + 9 WSe2
Formation energies (kJ/mol): USe3 -482.4; W 0.0; U7Se12 -3023.8; WSe2 -184.0.
ΔE = 2×(-3023.8) + 9×(-184.0) − 14×(-482.4) − 9×(0.0) ≈ -950 ± 150 kJ/mol

TlF3 + 3 Na = Tl + 3 NaF
Formation energies (kJ/mol): TlF3 -734.2; Na 0.0; Tl 0.0; NaF -576.3.
ΔE = 1×(0.0) + 3×(-576.3) − 1×(-734.2) − 3×(0.0) ≈ -995 ± 13 kJ/mol

---

4 BiBr3 + 3 Th → 4 Bi + 3 ThBr4
Formation energies (eV): BiBr3 -2.702; Th 0.000; Bi 0.000; ThBr4 -9.809.
ΔE = 4×(0.000) + 3×(-9.809) − 4×(-2.702) − 3×(0.000) ≈ -18.62 ± 0.4 eV

3 ZnF2 + 2 Lu → 3 Zn + 2 LuF3
Formation energies (eV): ZnF2 -8.01; Lu 0.00; Zn 0.00; LuF3 -17.45.
ΔE = 3×(0.00) + 2×(-17.45) − 3×(-8.01) − 2×(0.00) = -10.87 ± 0.2 eV

Rh2S3 + PdS2: no products of lower energy found

YCl3 + Er: no products of lower energy found

Sb2O5 + 3 Er2O3 → 2 Er3SbO7
Formation energies (eV): Sb2O5 -10.552; Er2O3 -19.686; Er3SbO7 -36.641.
ΔE = 2×(-36.641) − 1×(-10.552) − 3×(-19.686) ≈ -3.67 ± 0.4 eV

Ce2O3 + Li: no products of lower energy found

3 PuSe2 + 4 Y → Pu + 2 PuSe + 4 YSe
Formation energies (eV): PuSe2 -5.06; Y 0.00; Pu 0.00; PuSe -3.83; YSe -4.07.
ΔE = 1×(0.00) + 2×(-3.83) + 4×(-4.07) − 3×(-5.06) − 4×(0.00) = -8.76 ± 0.5 eV

TiI4 + AsI3: no products of lower energy found

EuF3 + HfF4: no products of lower energy found

La2Te3 + Al2Te3: no products of lower energy found

---

CeSe2 + Y -> CeSe + YSe
Formation energies (kcal/mol): CeSe2 -136; Y 0; CeSe -100; YSe -94.
ΔE = 1×(-100) + 1×(-94) − 1×(-136) − 1×(0) = -58 ± 4 kcal/mol

RhF3 + BaF2: no products of lower energy found

Hg2Cl2 + PCl3: no products of lower energy found

CoCl2 + AuCl3: no products of lower energy found

Dy2Se3 + Rh: no products of lower energy found

CeCl3 + Cd: no products of lower energy found

HgF2 + CF4: no products of lower energy found

HfO2 + W: no products of lower energy found

2 RhI3 + 3 Be -> 2 Rh + 3 BeI2
Formation energies (kcal/mol): RhI3 -30.8; Be 0.0; Rh 0.0; BeI2 -50.2.
ΔE = 2×(0.0) + 3×(-50.2) − 2×(-30.8) − 3×(0.0) ≈ -89 ± 5 kcal/mol

SrCl2 + CCl4: no products of lower energy found

---

5 RhCl3 + 3 Pa = 5 Rh + 3 PaCl5   -2019 ± 40 kJ/mol
WS2 + Ga2S3: no products of lower energy found
3 CoS + 2 Sc = 3 Co + Sc2S3   -821 ± 30 kJ/mol
MnS + Lu2S3 = Lu2MnS4   -10 ± 15 kJ/mol

---

EuTe + Sn: no products of lower energy found

5 UCl6 + 6 Ta -> 3 Ta2Cl5 + 5 UCl3
Formation energies (eV): UCl6 -11.32; Ta 0.00; Ta2Cl5 -10.43; UCl3 -9.16.
ΔE = 3×(-10.43) + 5×(-9.16) − 5×(-11.32) − 6×(0.00) = -20.49 ± 0.8 eV

PtF4 + Th -> Pt + ThF4
Formation energies (eV): PtF4 -6.27; Th 0.00; Pt 0.00; ThF4 -21.92.
ΔE = 1×(0.00) + 1×(-21.92) − 1×(-6.27) − 1×(0.00) = -15.65 ± 0.12 eV

IrSe2 + Os: no products of lower energy found

BBr3 + La -> B + LaBr3
Formation energies (eV): BBr3 -2.42; La 0.00; B 0.00; LaBr3 -9.17.
ΔE = 1×(0.00) + 1×(-9.17) − 1×(-2.42) − 1×(0.00) = -6.75 ± 0.1 eV

CeS2 + 2 Ba -> Ce + 2 BaS
Formation energies (eV): CeS2 -6.351; Ba 0.000; Ce 0.000; BaS -4.907.
ΔE = 1×(0.000) + 2×(-4.907) − 1×(-6.351) − 2×(0.000) ≈ -3.46 ± 0.17 eV

ZnBr2 + Mn -> Zn + MnBr2
Formation energies (eV): ZnBr2 -3.32; Mn 0.00; Zn 0.00; MnBr2 -3.97.
ΔE = 1×(0.00) + 1×(-3.97) − 1×(-3.32) − 1×(0.00) = -0.65 ± 0.08 eV

3 VF5 + 5 Nd -> 3 V + 5 NdF3
Formation energies (eV): VF5 -15.633; Nd 0.000; V 0.000; NdF3 -17.610.
ΔE = 3×(0.000) + 5×(-17.610) − 3×(-15.633) − 5×(0.000) ≈ -41.15 ± 0.5 eV